Relaxed crystal structures (computed, ±1.2 kcal/mol per atom)

LaPS
Space group Pnma (No. 62), 24 atoms in the conventional cell
Cell: a = 5.672 Å, b = 5.583 Å, c = 17.183 Å
La ×4 at 0.9821 0.2500 0.8632; neighbours 5 S at 2.89–2.99 Å, 4 P at 3.24–3.28 Å
La ×4 at 0.5194 0.2500 0.1490; neighbours 5 S at 2.86–2.93 Å, 4 P at 3.01–3.24 Å
P ×8 at 0.8084 0.4536 0.4972; neighbours 2 P at 2.24–2.27 Å, 4 La at 3.01–3.28 Å
S ×4 at 0.9835 0.2500 0.6892; neighbours 5 La at 2.88–2.99 Å
S ×4 at 0.5154 0.2500 0.3195; neighbours 5 La at 2.86–2.93 Å
Volume 68.0 Å³ per formula unit, formation energy -130 kcal/mol

---

KNaV2O6
Space group C2/c (No. 15), 40 atoms in the conventional cell
Cell: a = 10.515 Å, b = 9.956 Å, c = 5.793 Å, β = 104.25 °
K ×4 at 0.0000 0.1922 0.2500; neighbours 8 O at 2.69–2.91 Å
Na ×4 at 0.0000 0.5940 0.2500; neighbours 6 O at 2.37–2.39 Å
V ×8 at 0.2862 0.5863 0.7215; neighbours 4 O at 1.64–1.81 Å
O ×8 at 0.8438 0.7616 0.2868; neighbours 1 V at 1.64 Å, 1 Na at 2.39 Å, 1 K at 2.82 Å
O ×8 at 0.6517 0.5165 0.0175; neighbours 2 V at 1.81 Å, 2 K at 2.84–2.91 Å
O ×8 at 0.1244 0.5875 0.6502; neighbours 1 V at 1.65 Å, 2 Na at 2.37–2.38 Å, 1 K at 2.69 Å
Volume 146.9 Å³ per formula unit, formation energy -562 kcal/mol

---

HI3O8
Space group P2_1/c (No. 14), 48 atoms in the conventional cell
Cell: a = 7.534 Å, b = 7.627 Å, c = 13.568 Å, β = 123.31 °
H ×4 at 0.2237 0.9528 0.6355; neighbours 1 O at 1.00 Å
I ×4 at 0.8544 0.7255 0.5954; neighbours 3 O at 1.78–1.95 Å
I ×4 at 0.7660 0.2333 0.6031; neighbours 4 O at 1.79–2.39 Å
I ×4 at 0.4368 0.5474 0.6911; neighbours 3 O at 1.80–1.89 Å
O ×4 at 0.5968 0.8011 0.5549; neighbours 2 I at 1.80–2.39 Å
O ×4 at 0.9598 0.9307 0.5881; neighbours 1 I at 1.78 Å
O ×4 at 0.8375 0.3227 0.5074; neighbours 1 I at 1.79 Å
O ×4 at 0.6953 0.4395 0.6366; neighbours 1 I at 1.80 Å
O ×4 at 0.0572 0.2443 0.7400; neighbours 2 I at 1.95 Å
O ×4 at 0.3734 0.9528 0.6573; neighbours 1 H at 1.00 Å, 1 I at 1.89 Å
O ×4 at 0.3215 0.3400 0.6234; neighbours 1 I at 1.80 Å
O ×4 at 0.2484 0.6138 0.7259; neighbours 1 I at 1.80 Å
Volume 162.9 Å³ per formula unit, formation energy -101 kcal/mol

---

FeI3O9
Space group P6_3 (No. 173), 26 atoms in the conventional cell
Cell: a = 9.213 Å, c = 5.181 Å
Fe ×2 at 0.6667 0.3333 0.1326; neighbours 6 O at 2.00 Å
I ×6 at 0.3147 0.9783 0.9961; neighbours 3 O at 1.78–1.84 Å
O ×6 at 0.2873 0.4758 0.3997; neighbours 1 I at 1.82 Å, 1 Fe at 2.00 Å
O ×6 at 0.8739 0.4529 0.3502; neighbours 1 I at 1.84 Å, 1 Fe at 2.01 Å
O ×6 at 0.0526 0.2225 0.7454; neighbours 1 I at 1.78 Å
Volume 190.4 Å³ per formula unit, formation energy -176 kcal/mol